Crystal structures (calculated, machine-learned potential, ±0.05 eV/atom)

IrH15N5Br3
Space group Pnma (No. 62), 96 atoms in the conventional cell
Cell: a = 13.702 Å, b = 10.845 Å, c = 6.827 Å
H ×8 at 0.6919 0.6740 0.8610; neighbours 1 N at 1.02 Å
H ×4 at 0.7714 0.7500 0.9939; neighbours 1 N at 1.02 Å
H ×8 at 0.4584 0.6744 0.4051; neighbours 1 N at 1.02 Å
H ×4 at 0.5336 0.7500 0.5469; neighbours 1 N at 1.02 Å
H ×8 at 0.6485 0.5191 0.2680; neighbours 1 N at 1.02 Å
H ×8 at 0.5324 0.5240 0.2145; neighbours 1 N at 1.02 Å
H ×8 at 0.6135 0.5232 0.0392; neighbours 1 N at 1.02 Å
H ×8 at 0.7096 0.6738 0.4706; neighbours 1 N at 1.02 Å
H ×4 at 0.7823 0.7500 0.3251; neighbours 1 N at 1.02 Å
Ir ×4 at 0.6014 0.7500 0.1785; neighbours 5 N at 2.08 Å, 1 Br at 2.50 Å
Br ×4 at 0.4644 0.7500 0.9359; neighbours 1 Ir at 2.50 Å
Br ×8 at 0.6513 0.4943 0.6627
N ×4 at 0.7008 0.7500 0.9480; neighbours 3 H at 1.02 Å, 1 Ir at 2.08 Å
N ×4 at 0.5030 0.7500 0.4108; neighbours 3 H at 1.02 Å, 1 Ir at 2.08 Å
N ×8 at 0.5991 0.5580 0.1752; neighbours 3 H at 1.02 Å, 1 Ir at 2.08 Å
N ×4 at 0.7138 0.7500 0.3825; neighbours 3 H at 1.02 Å, 1 Ir at 2.08 Å
Volume 253.6 Å³ per formula unit, formation energy -0.476 eV/atom

K4MgZn4H16Br12O8
Space group P1 (No. 1), 45 atoms in the conventional cell
Cell: a = 6.679 Å, b = 10.259 Å, c = 12.841 Å, α = 91.05 °, β = 90.82 °, γ = 105.81 °
K ×1 at 0.2600 0.0038 0.1937; neighbours 2 O at 2.78–2.87 Å, 7 Br at 3.34–3.98 Å
K ×1 at 0.2100 0.5160 0.7098; neighbours 2 O at 2.73–3.01 Å, 7 Br at 3.32–3.69 Å
K ×1 at 0.7090 0.9911 0.8379; neighbours 2 O at 2.99–3.47 Å, 6 Br at 3.29–3.53 Å
K ×1 at 0.7707 0.5190 0.2732; neighbours 2 O at 2.71–2.77 Å, 4 Br at 3.16–3.38 Å
Mg ×1 at 0.6721 0.3139 0.5037; neighbours 1 O at 2.06 Å, 3 Br at 2.59–2.84 Å
Zn ×1 at 0.7066 0.7557 0.0706; neighbours 1 O at 2.04 Å, 3 Br at 2.36–2.39 Å
Zn ×1 at 0.7557 0.7593 0.5807; neighbours 1 O at 2.03 Å, 3 Br at 2.36–2.44 Å
Zn ×1 at 0.2424 0.2472 0.9423; neighbours 1 O at 2.03 Å, 3 Br at 2.36–2.40 Å
Zn ×1 at 0.3395 0.3406 0.4114; neighbours 1 O at 2.18 Å, 1 Br at 2.66 Å
H ×1 at 0.0163 0.8123 0.7407; neighbours 1 O at 0.98 Å
H ×1 at 0.4494 0.7068 0.2311; neighbours 1 O at 0.99 Å
H ×1 at 0.0719 0.2435 0.2558; neighbours 1 O at 0.98 Å
H ×1 at 0.3862 0.2750 0.7585; neighbours 1 O at 0.98 Å
H ×1 at 0.0603 0.9450 0.6726; neighbours 1 O at 0.98 Å
H ×1 at 0.3983 0.5825 0.1503; neighbours 1 O at 0.97 Å
H ×1 at 0.9969 0.1491 0.3460; neighbours 1 O at 0.98 Å
H ×1 at 0.5703 0.3593 0.8308; neighbours 1 O at 0.97 Å
H ×1 at 0.1295 0.7185 0.8887; neighbours 1 O at 0.97 Å
H ×1 at 0.2592 0.7695 0.3664; neighbours 1 O at 0.97 Å
H ×1 at 0.7796 0.2443 0.1869; neighbours 1 O at 0.97 Å
H ×1 at 0.8597 0.1827 0.6224; neighbours 1 O at 0.98 Å
H ×1 at 0.9086 0.6514 0.8488; neighbours 1 O at 0.97 Å
H ×1 at 0.4810 0.8627 0.3573; neighbours 1 O at 0.97 Å
H ×1 at 0.9194 0.3279 0.1051; neighbours 1 O at 0.97 Å
H ×1 at 0.6286 0.1009 0.6060; neighbours 1 O at 0.97 Å
Br ×1 at 0.6966 0.5310 0.6477; neighbours 1 Zn at 2.44 Å, 1 Mg at 2.84 Å, 2 K at 3.32–3.55 Å
Br ×1 at 0.7375 0.9882 0.1002; neighbours 1 Zn at 2.36 Å, 3 K at 3.37–3.64 Å
Br ×1 at 0.0434 0.4580 0.4612; neighbours 1 Mg at 2.59 Å, 1 Zn at 2.66 Å, 2 K at 3.18–3.35 Å
Br ×1 at 0.2255 0.0143 0.9191; neighbours 1 Zn at 2.37 Å, 3 K at 3.47–3.54 Å
Br ×1 at 0.4585 0.8410 0.6158; neighbours 1 Zn at 2.40 Å, 2 K at 3.41–3.54 Å
Br ×1 at 0.0258 0.6955 0.0949; neighbours 1 Zn at 2.39 Å, 2 K at 3.16–3.34 Å
Br ×1 at 0.6435 0.1121 0.3732; neighbours 1 Mg at 2.60 Å, 1 K at 3.36 Å
Br ×1 at 0.9317 0.3138 0.9032; neighbours 1 Zn at 2.40 Å, 2 K at 3.32–3.48 Å
Br ×1 at 0.5474 0.6729 0.9067; neighbours 1 Zn at 2.38 Å, 2 K at 3.29–3.43 Å
Br ×1 at 0.8916 0.8022 0.4127; neighbours 1 Zn at 2.36 Å, 2 K at 3.29–3.98 Å
Br ×1 at 0.4087 0.3347 0.1025; neighbours 1 Zn at 2.36 Å, 2 K at 3.38–3.50 Å
Br ×1 at 0.1935 0.1693 0.6216; neighbours 1 K at 3.69 Å
O ×1 at 0.5103 0.6542 0.1809; neighbours 2 H at 0.97–0.99 Å, 1 Zn at 2.04 Å, 1 K at 2.77 Å
O ×1 at 0.9530 0.8650 0.6935; neighbours 2 H at 0.98 Å, 1 Zn at 2.03 Å, 1 K at 2.99 Å
O ×1 at 0.4208 0.3325 0.8218; neighbours 2 H at 0.97–0.98 Å, 1 Zn at 2.03 Å, 1 K at 3.01 Å
O ×1 at 0.1236 0.1936 0.3096; neighbours 2 H at 0.98 Å, 1 Zn at 2.18 Å, 1 K at 2.78 Å
O ×1 at 0.3685 0.8021 0.3171; neighbours 2 H at 0.97 Å, 1 K at 2.87 Å
O ×1 at 0.0496 0.6877 0.8253; neighbours 2 H at 0.97 Å, 1 K at 2.73 Å
O ×1 at 0.7169 0.1916 0.6220; neighbours 2 H at 0.97 Å, 1 Mg at 2.06 Å, 1 K at 3.47 Å
O ×1 at 0.9023 0.3193 0.1796; neighbours 2 H at 0.97 Å, 1 K at 2.71 Å
Volume 846.3 Å³ per formula unit, formation energy -1.254 eV/atom

K4MgZn4H16Br12O8
Space group P1 (No. 1), 45 atoms in the conventional cell
Cell: a = 6.684 Å, b = 10.048 Å, c = 13.799 Å, α = 82.96 °, β = 85.56 °, γ = 78.96 °
K ×1 at 0.7608 0.0531 0.8663; neighbours 3 O at 2.77–3.42 Å, 5 Br at 3.22–3.71 Å
K ×1 at 0.7455 0.5148 0.3169; neighbours 2 O at 2.72–2.91 Å, 7 Br at 3.34–3.71 Å
K ×1 at 0.2762 0.0217 0.1744; neighbours 2 O at 2.73–2.89 Å, 7 Br at 3.35–3.93 Å
K ×1 at 0.1916 0.4419 0.6108; neighbours 5 Br at 3.24–3.40 Å, 1 O at 3.24 Å
Mg ×1 at 0.0978 0.4752 0.8771; neighbours 2 Br at 2.88–3.26 Å
Zn ×1 at 0.3020 0.7836 0.9590; neighbours 1 O at 1.98 Å, 3 Br at 2.38–2.40 Å
Zn ×1 at 0.2304 0.7522 0.4131; neighbours 1 O at 2.03 Å, 3 Br at 2.37–2.41 Å
Zn ×1 at 0.7444 0.2913 0.0869; neighbours 1 O at 2.03 Å, 3 Br at 2.38 Å
Zn ×1 at 0.7126 0.2098 0.5291; neighbours 1 O at 2.00 Å, 3 Br at 2.38 Å
H ×1 at 0.9775 0.8118 0.2729; neighbours 1 O at 0.99 Å
H ×1 at 0.5537 0.7566 0.8051; neighbours 1 O at 0.99 Å
H ×1 at 0.9710 0.1379 0.6636; neighbours 1 O at 0.98 Å
H ×1 at 0.4768 0.3037 0.2369; neighbours 1 O at 0.99 Å
H ×1 at 0.9355 0.9360 0.3365; neighbours 1 O at 0.97 Å
H ×1 at 0.5608 0.6101 0.8665; neighbours 1 O at 0.97 Å
H ×1 at 0.0008 0.0159 0.5973; neighbours 1 O at 0.97 Å
H ×1 at 0.4438 0.4437 0.1696; neighbours 1 O at 0.97 Å
H ×1 at 0.8324 0.7462 0.1464; neighbours 1 O at 0.97 Å
H ×1 at 0.7784 0.8347 0.6912; neighbours 1 O at 0.97 Å
H ×1 at 0.1423 0.1661 0.7917; neighbours 1 O at 0.97 Å
H ×1 at 0.2375 0.2133 0.3405; neighbours 1 O at 0.97 Å
H ×1 at 0.0469 0.6670 0.1656; neighbours 1 O at 0.97 Å
H ×1 at 0.5736 0.9320 0.6832; neighbours 1 O at 0.97 Å
H ×1 at 0.9908 0.3009 0.7800; neighbours 1 O at 0.98 Å
H ×1 at 0.4507 0.1270 0.3531; neighbours 1 O at 0.97 Å
Br ×1 at 0.2319 0.5234 0.3766; neighbours 1 Zn at 2.41 Å, 3 K at 3.24–3.46 Å
Br ×1 at 0.2970 0.0238 0.9311; neighbours 1 Zn at 2.39 Å, 3 K at 3.22–3.71 Å
Br ×1 at 0.7001 0.4364 0.5671; neighbours 1 Zn at 2.38 Å, 3 K at 3.40–3.45 Å
Br ×1 at 0.7706 0.0491 0.1130; neighbours 1 Zn at 2.39 Å, 3 K at 3.40–3.50 Å
Br ×1 at 0.5415 0.8299 0.3705; neighbours 1 Zn at 2.37 Å, 2 K at 3.35–3.51 Å
Br ×1 at 0.9649 0.7384 0.9470; neighbours 1 Zn at 2.40 Å, 1 Mg at 2.88 Å, 1 K at 3.29 Å
Br ×1 at 0.4016 0.1265 0.5645; neighbours 1 Zn at 2.38 Å, 1 K at 3.33 Å
Br ×1 at 0.0535 0.3663 0.1088; neighbours 1 Zn at 2.38 Å, 1 Mg at 3.26 Å, 2 K at 3.53–3.70 Å
Br ×1 at 0.4246 0.6967 0.1161; neighbours 1 Zn at 2.38 Å, 2 K at 3.40–3.71 Å
Br ×1 at 0.1016 0.7790 0.5774; neighbours 1 Zn at 2.39 Å, 1 K at 3.31 Å
Br ×1 at 0.5796 0.3726 0.9376; neighbours 1 Zn at 2.39 Å, 1 K at 3.44 Å
Br ×1 at 0.8648 0.1766 0.3695; neighbours 1 Zn at 2.39 Å, 2 K at 3.34–3.93 Å
O ×1 at 0.4781 0.6997 0.8520; neighbours 2 H at 0.97–0.99 Å, 1 Zn at 1.98 Å
O ×1 at 0.0415 0.8652 0.3132; neighbours 2 H at 0.97–0.99 Å, 1 Zn at 2.03 Å, 1 K at 2.89 Å
O ×1 at 0.5476 0.3688 0.1943; neighbours 2 H at 0.97–0.99 Å, 1 Zn at 2.03 Å, 1 K at 2.91 Å
O ×1 at 0.9024 0.0896 0.6222; neighbours 2 H at 0.97 Å, 1 Zn at 2.00 Å, 1 K at 3.42 Å
O ×1 at 0.6610 0.8742 0.7305; neighbours 2 H at 0.97 Å, 1 K at 2.94 Å
O ×1 at 0.9191 0.7038 0.1987; neighbours 2 H at 0.97 Å, 1 K at 2.72 Å
O ×1 at 0.3649 0.1828 0.3047; neighbours 2 H at 0.97 Å, 1 K at 2.73 Å
O ×1 at 0.0191 0.2086 0.7592; neighbours 2 H at 0.97 Å, 2 K at 2.77–3.24 Å
Volume 901.4 Å³ per formula unit, formation energy -1.218 eV/atom

KOsH2NBr4
Space group P1 (No. 1), 18 atoms in the conventional cell
Cell: a = 6.746 Å, b = 8.059 Å, c = 9.075 Å, α = 90.09 °, β = 104.39 °, γ = 103.91 °
K ×1 at 0.6897 0.8306 0.3121; neighbours 2 H at 2.84–2.86 Å, 1 N at 3.04 Å, 7 Br at 3.24–3.49 Å
K ×1 at 0.3309 0.2500 0.7408; neighbours 1 N at 3.22 Å, 8 Br at 3.29–3.62 Å
H ×1 at 0.9691 0.6203 0.4239; neighbours 1 K at 2.84 Å
H ×1 at 0.9319 0.5802 0.3445; neighbours 1 K at 2.86 Å
H ×1 at 0.0301 0.5156 0.8790; neighbours 1 Br at 1.43 Å
H ×1 at 0.1440 0.2573 0.1009; neighbours 1 Os at 1.61 Å
Os ×1 at 0.6985 0.8065 0.8253; neighbours 1 N at 1.63 Å, 4 Br at 2.45–2.47 Å
Os ×1 at 0.3233 0.2554 0.2555; neighbours 1 H at 1.61 Å, 1 N at 1.63 Å, 3 Br at 2.46–2.53 Å
Br ×1 at 0.4728 0.6221 0.9669; neighbours 1 Os at 2.46 Å, 2 K at 3.36–3.43 Å
Br ×1 at 0.5057 0.1427 0.0900; neighbours 1 Os at 2.46 Å, 2 K at 3.29–3.49 Å
Br ×1 at 0.4937 0.0921 0.4685; neighbours 1 Os at 2.53 Å, 2 K at 3.24–3.31 Å
Br ×1 at 0.4632 0.6387 0.5952; neighbours 1 Os at 2.45 Å, 2 K at 3.41–3.49 Å
Br ×1 at 0.9860 0.8310 0.0601; neighbours 1 Os at 2.47 Å, 1 K at 3.39 Å
Br ×1 at 0.8932 0.3802 0.7734; neighbours 1 H at 1.43 Å, 2 K at 3.44–3.62 Å
Br ×1 at 0.0329 0.2217 0.3806; neighbours 1 Os at 2.46 Å, 2 K at 3.36–3.38 Å
Br ×1 at 0.9777 0.8674 0.6861; neighbours 1 Os at 2.47 Å, 2 K at 3.36–3.44 Å
N ×1 at 0.6240 0.9842 0.8214; neighbours 1 Os at 1.63 Å, 1 K at 3.22 Å
N ×1 at 0.4334 0.4600 0.2757; neighbours 1 Os at 1.63 Å, 1 K at 3.04 Å
Volume 231.4 Å³ per formula unit, formation energy -0.394 eV/atom